Relaxed crystal structures (calculated, ±0.05 eV/atom)

CoTa2Re2Se8
Space group P3m1 (No. 156), 13 atoms in the conventional cell
Cell: a = 3.434 Å, c = 24.400 Å
Ta ×1 at 0.3333 0.6667 0.1251; neighbours 6 Se at 2.58 Å
Ta ×1 at 0.3333 0.6667 0.6249; neighbours 6 Se at 2.59 Å
Co ×1 at 0.3333 0.6667 0.2553; neighbours 6 Se at 2.37–2.49 Å
Re ×1 at 0.3333 0.6667 0.3756; neighbours 6 Se at 2.50–2.57 Å
Re ×1 at 0.3333 0.6667 0.8741; neighbours 6 Se at 2.51 Å
Se ×1 at 0.0000 0.0000 0.3082; neighbours 3 Co at 2.37 Å, 3 Re at 2.57 Å
Se ×1 at 0.0000 0.0000 0.8106; neighbours 3 Re at 2.52 Å
Se ×1 at 0.6667 0.3333 0.1937; neighbours 3 Co at 2.49 Å, 3 Ta at 2.59 Å
Se ×1 at 0.6667 0.3333 0.6930; neighbours 3 Ta at 2.59 Å
Se ×1 at 0.6667 0.3333 0.0571; neighbours 3 Ta at 2.58 Å
Se ×1 at 0.6667 0.3333 0.5568; neighbours 3 Ta at 2.59 Å
Se ×1 at 0.0000 0.0000 0.4383; neighbours 3 Re at 2.50 Å
Se ×1 at 0.0000 0.0000 0.9375; neighbours 3 Re at 2.51 Å
Volume 249.1 Å³ per formula unit, formation energy -0.445 eV/atom

Na10La7NbP12O48
Space group P1 (No. 1), 234 atoms in the conventional cell
Cell: a = 9.113 Å, b = 15.900 Å, c = 22.351 Å, α = 90.06 °, β = 90.48 °, γ = 90.57 °
Na: neighbours 5 to 8 O at 2.17–3.04 Å
La: neighbours 6 to 9 O at 2.30–3.39 Å
Nb: neighbours 6 O at 1.86–2.15 Å
P: neighbours 4 O at 1.48–1.62 Å
O: neighbours 1 P at 1.48–1.62 Å, 0 to 1 Nb at 1.86–2.15 Å, 0 to 3 Na at 2.17–3.04 Å, 0 to 2 La at 2.30–3.39 Å
Volume 1079.4 Å³ per formula unit, formation energy -2.958 eV/atom

Ti17N6O24
Space group P-1 (No. 2), 94 atoms in the conventional cell
Cell: a = 10.266 Å, b = 10.585 Å, c = 10.597 Å, α = 108.64 °, β = 95.14 °, γ = 97.61 °
Ti ×2 at 0.3527 0.9284 0.4294; neighbours 5 O at 1.83–2.15 Å, 1 N at 1.97 Å
Ti ×2 at 0.5440 0.4294 0.3546; neighbours 5 O at 1.75–2.19 Å, 1 N at 2.02 Å, 1 Ti at 2.89 Å
Ti ×2 at 0.5450 0.7495 0.4844; neighbours 4 O at 1.90–2.15 Å, 2 N at 1.99–2.05 Å
Ti ×2 at 0.8553 0.9275 0.4285; neighbours 5 O at 1.86–2.10 Å, 1 N at 1.94 Å
Ti ×2 at 0.0414 0.7490 0.4822; neighbours 2 N at 1.93–2.00 Å, 4 O at 1.94–2.13 Å
Ti ×2 at 0.2081 0.4421 0.6941; neighbours 5 O at 1.89–2.04 Å, 1 N at 2.08 Å, 1 Ti at 2.89 Å
Ti ×2 at 0.0325 0.4243 0.3508; neighbours 5 O at 1.88–2.14 Å, 1 N at 1.88 Å
Ti ×2 at 0.5162 0.9310 0.7658; neighbours 5 O at 1.75–2.16 Å, 1 N at 2.03 Å, 1 Ti at 2.89 Å
Ti ×2 at 0.0231 0.9246 0.7664; neighbours 5 O at 1.85–2.15 Å, 1 N at 1.91 Å
Ti ×2 at 0.7071 0.4299 0.6877; neighbours 5 O at 1.83–2.14 Å, 1 N at 1.98 Å
Ti ×2 at 0.7109 0.7513 0.8152; neighbours 4 O at 1.91–2.15 Å, 2 N at 1.99–2.01 Å
Ti ×2 at 0.1858 0.9235 0.0910; neighbours 5 O at 1.85–2.13 Å, 1 N at 1.90 Å
Ti ×2 at 0.3109 0.0587 0.9000; neighbours 5 O at 1.89–2.06 Å, 1 N at 2.07 Å, 1 Ti at 2.89 Å
Ti ×2 at 0.6289 0.5737 0.9776; neighbours 5 O at 1.85–2.12 Å, 1 N at 1.95 Å
Ti ×2 at 0.6242 0.2506 0.8514; neighbours 4 O at 1.92–2.14 Å, 2 N at 1.92–2.01 Å
Ti ×2 at 0.1265 0.5753 0.9741; neighbours 5 O at 1.85–2.16 Å, 1 N at 1.90 Å
Ti ×2 at 0.1231 0.2496 0.8519; neighbours 4 O at 1.92–2.16 Å, 2 N at 2.01–2.04 Å
N ×2 at 0.3993 0.7497 0.3393; neighbours 4 Ti at 1.97–2.05 Å
N ×2 at 0.8991 0.7500 0.3412; neighbours 4 Ti at 1.94–2.08 Å
N ×2 at 0.5706 0.7506 0.6729; neighbours 4 Ti at 1.99–2.03 Å
N ×2 at 0.0540 0.7496 0.6651; neighbours 3 Ti at 1.88–1.93 Å
N ×2 at 0.2319 0.7494 0.0194; neighbours 3 Ti at 1.90–1.92 Å
N ×2 at 0.2666 0.2491 0.9942; neighbours 4 Ti at 1.95–2.07 Å
O ×2 at 0.1893 0.8810 0.4743; neighbours 3 Ti at 1.83–2.09 Å
O ×2 at 0.6467 0.6212 0.3901; neighbours 3 Ti at 1.89–2.06 Å
O ×2 at 0.4779 0.9355 0.5819; neighbours 4 Ti at 1.95–2.15 Å
O ×2 at 0.6905 0.8833 0.4775; neighbours 3 Ti at 1.86–2.05 Å
O ×2 at 0.4159 0.5664 0.4600; neighbours 4 Ti at 1.93–2.19 Å
O ×2 at 0.1494 0.6198 0.3935; neighbours 3 Ti at 1.83–2.14 Å
O ×2 at 0.3143 0.6115 0.7188; neighbours 2 Ti at 1.75–1.90 Å
O ×2 at 0.9179 0.5619 0.4573; neighbours 4 Ti at 1.95–2.13 Å
O ×2 at 0.9814 0.9368 0.5822; neighbours 4 Ti at 1.96–2.13 Å
O ×2 at 0.3609 0.8891 0.8119; neighbours 2 Ti at 1.75–1.90 Å
O ×2 at 0.1885 0.0628 0.7497; neighbours 4 Ti at 1.94–2.16 Å
O ×2 at 0.2508 0.4362 0.8744; neighbours 4 Ti at 1.94–2.16 Å
O ×2 at 0.5835 0.5647 0.7918; neighbours 4 Ti at 1.95–2.15 Å
O ×2 at 0.6463 0.9379 0.9163; neighbours 4 Ti at 1.95–2.15 Å
O ×2 at 0.8545 0.8805 0.8051; neighbours 3 Ti at 1.85–2.13 Å
O ×2 at 0.8132 0.6173 0.7240; neighbours 3 Ti at 1.88–2.03 Å
O ×2 at 0.4769 0.1217 0.8580; neighbours 3 Ti at 1.89–2.05 Å
O ×2 at 0.7484 0.4373 0.8745; neighbours 4 Ti at 1.96–2.14 Å
O ×2 at 0.6869 0.0658 0.7503; neighbours 4 Ti at 1.93–2.16 Å
O ×2 at 0.5200 0.3824 0.9438; neighbours 3 Ti at 1.85–2.08 Å
O ×2 at 0.1377 0.9525 0.9259; neighbours 3 Ti at 1.89–2.06 Å
O ×2 at 0.0717 0.5462 0.7904; neighbours 3 Ti at 1.89–2.04 Å
O ×2 at 0.9756 0.6189 0.0486; neighbours 3 Ti at 1.85–2.11 Å
O ×2 at 0.9744 0.1186 0.8513; neighbours 3 Ti at 1.85–2.11 Å
Volume 535.5 Å³ per formula unit, formation energy -2.836 eV/atom

NaHF2
Space group R-3m (No. 166), 12 atoms in the conventional cell
Cell: a = 3.420 Å, c = 13.662 Å
Na ×3 at 0.6667 0.3333 0.3333; neighbours 6 F at 2.28 Å
H ×3 at 0.3333 0.6667 0.1667
F ×6 at 0.3333 0.6667 0.2493; neighbours 3 Na at 2.28 Å
Volume 46.1 Å³ per formula unit, formation energy -2.411 eV/atom